Crystal structures (computed, machine-learned potential, ±1.2 kcal/mol per atom)

LiAu2Cd
Space group Fm-3m (No. 225), 16 atoms in the conventional cell
Cell: a = 6.428 Å
Li ×4 at 0.5000 0.5000 0.0000
Cd ×4 at 0.5000 0.5000 0.5000
Au ×8 at 0.7500 0.7500 0.7500
Volume 66.4 Å³ per formula unit, formation energy -29 kcal/mol
Same arrangement of atoms: LiRhZn2, HfZrOs2, MgMnRh2, NbCo2Ga

---

LiAuCd2
Space group Fm-3m (No. 225), 16 atoms in the conventional cell
Cell: a = 6.539 Å
Li ×4 at 0.0000 0.0000 0.5000
Cd ×8 at 0.2500 0.2500 0.2500
Au ×4 at 0.0000 0.5000 0.5000
Volume 69.9 Å³ per formula unit, formation energy -31 kcal/mol
Same arrangement of atoms: ScTiRu2, ScHfOs2, Sc2IrZn, Nb2TcRu